# Solid-state reactions, energies at 0 K (calculated, from a machine-learned potential)

Be3N2 + Lu2Se3 -> 3 BeSe + 2 LuN   241 ± 30 kJ/mol
2 ScBr3 + Y2Te3 -> Sc2Te3 + 2 YBr3   -125 ± 40 kJ/mol
3 CaS + La2Te3 -> 3 CaTe + La2S3   10 ± 30 kJ/mol
Li2O + CdTe -> Li2Te + CdO   99 ± 14 kJ/mol